Relaxed crystal structure (calculated, from a machine-learned potential, ±0.03 eV/atom)

### Li4Co3Ti5O16
Space group Cm (No. 8), 56 atoms in the conventional cell
Cell: a = 9.996 Å, b = 5.780 Å, c = 9.373 Å, β = 90.12 °
Li ×2; neighbours 4 O at 1.91–1.97 Å
Li ×2; neighbours 4 O at 1.75–2.00 Å
Li ×2; neighbours 4 O at 1.77–1.93 Å
Li ×2; neighbours 4 O at 1.91 Å
Ti ×2; neighbours 6 O at 1.89–2.10 Å, 2 Co at 2.78 Å
Ti ×4; neighbours 6 O at 1.85–2.10 Å, 1 Co at 2.76 Å, 1 Ti at 2.84 Å
Ti ×2; neighbours 6 O at 1.89–2.14 Å
Ti ×2; neighbours 6 O at 1.84–2.13 Å
Co ×2; neighbours 6 O at 1.98–2.09 Å, 2 Ti at 2.76 Å
Co ×4; neighbours 6 O at 1.90–1.98 Å, 1 Ti at 2.78 Å
O ×4; neighbours 2 Ti at 1.90–2.10 Å, 1 Li at 1.93 Å, 1 Co at 1.97 Å
O ×2; neighbours 1 Li at 1.93 Å, 3 Ti at 1.95–2.14 Å
O ×2; neighbours 2 Ti at 1.92 Å, 1 Li at 1.96 Å, 1 Co at 2.02 Å
O ×2; neighbours 1 Li at 1.77 Å, 2 Ti at 1.90 Å, 1 Co at 1.98 Å
O ×2; neighbours 1 Li at 1.75 Å, 2 Co at 1.91 Å, 1 Ti at 1.93 Å
O ×4; neighbours 2 Ti at 1.85–2.07 Å, 1 Li at 1.92 Å, 1 Co at 2.09 Å
O ×2; neighbours 1 Li at 2.00 Å, 3 Ti at 2.02 Å
O ×2; neighbours 1 Li at 1.89 Å, 1 Ti at 1.89 Å, 2 Co at 1.98 Å
O ×4; neighbours 2 Ti at 1.89–2.13 Å, 1 Li at 1.91 Å, 1 Co at 1.94 Å
O ×2; neighbours 2 Co at 1.90 Å, 1 Li at 1.91 Å, 1 Ti at 1.92 Å
O ×4; neighbours 2 Ti at 1.84–2.10 Å, 1 Li at 1.90 Å, 1 Co at 2.08 Å
O ×2; neighbours 2 Co at 1.90 Å, 1 Li at 1.97 Å, 1 Ti at 2.01 Å
Volume 270.8 Å³ per formula unit, formation energy -2.592 eV/atom